## Average voltages against Ca, lowest structures at 0 K (calculated, ±0.13 V)

composition without Ca: CuCl2O2, BaMoF7, Ba2CuCr2F14, Ba2CuFe2F14
step: CuCl2O2 to Ca2CuCl2O2, BaMoF7 to BaCaMoF7, Ba4CaCu2Cr4F28 to Ba2CaCuCr2F14, Ba2CuFe2F14 to Ba2CaCuFe2F14
Ca per unit of it: 0 to 2, 0 to 1, 0.5 to 1, 0 to 1
voltage against Ca metal (V): 3.63, 3.86, 5.92, 6.91


## Average voltages against Ca, lowest structures at 0 K (±0.14 V)

composition without Ca  step                          Ca per unit of it  voltage against Ca metal (V)
Ba2CuMn2F14             Ba2CuMn2F14 to Ba2CaCuMn2F14  0 to 1             5.44


## Average voltages against Ca, lowest structures at 0 K (±0.13 V)

composition without Ca  step                           Ca per unit of it  voltage against Ca metal (V)
Ba2CuMo2F14             Ba2CuMo2F14 to Ba2CaCuMo2F14   0 to 1             3.72
Ba2CuV2F14              Ba4CaCu2V4F28 to Ba2CaCuV2F14  0.5 to 1           4.67
BiF5                    BiF5 to CaBiF5                 0 to 1             5.85
CrF4                    CrF4 to CaCrF4                 0 to 1             4.32
CrF5                    CrF5 to CaCr2F10               0 to 0.5           6.20
CrF5                    CaCr2F10 to CaCrF5             0.5 to 1           5.91
CrF6                    CrF6 to CaCr2F12               0 to 0.5           6.58
CrF6                    CaCr2F12 to CaCrF6             0.5 to 1           6.51


composition without Ca,step,Ca per unit of it,voltage against Ca metal (V)
CuF4,CaCu2F8 to CaCuF4,0.5 to 1,6.55
LiVF6,LiVF6 to LiCaVF6,0 to 1,4.82


composition without Ca: MnF4, MnF5
step: MnF4 to CaMnF4, CaMn2F10 to CaMnF5
Ca per unit of it: 0 to 1, 0.5 to 1
voltage against Ca metal (V): 5.04, 5.81


## Average voltages against Ca, lowest structures at 0 K (±0.12 V)

composition without Ca	step	Ca per unit of it	voltage against Ca metal (V)
SbF5	SbF5 to CaSbF5	0 to 1	4.16
SnF3	SnF3 to CaSn2F6	0 to 0.5	3.36
TiF4	TiF4 to CaTiF4	0 to 1	2.44
TiF5	CaTi2F10 to CaTiF5	0.5 to 1	3.45
VF5	VF5 to CaVF5	0 to 1	4.92
WF6	WF6 to CaWF6	0 to 1	3.19